Relaxed crystal structures (calculated, machine-learned potential, ±0.05 eV per atom)

### Na4Zn3TiSiS5O24
Space group P1 (No. 1), 114 atoms in the conventional cell
Cell: a = 8.680 Å, b = 8.692 Å, c = 21.739 Å, α = 90.53 °, β = 90.28 °, γ = 119.81 °
Na: neighbours 5 to 9 O at 2.22–3.04 Å
Ti: neighbours 6 O at 1.72–2.14 Å
Zn: neighbours 5 to 6 O at 1.88–2.30 Å
Si: neighbours 4 O at 1.57–1.75 Å
S: neighbours 4 O at 1.44–1.52 Å
O: neighbours 0 to 1 S at 1.44–1.52 Å, 0 to 1 Zn at 1.88–2.30 Å, 0 to 3 Na at 2.22–3.04 Å, 0 to 1 Si at 1.57–1.75 Å, 0 to 1 Ti at 1.72–2.14 Å
Volume 474.3 Å³ per formula unit, formation energy -77.18 eV per formula unit

### Sm2PdIn8
Space group P4/mmm (No. 123), 11 atoms in the conventional cell
Cell: a = 4.617 Å, c = 11.987 Å
Sm ×2 at 0.0000 0.0000 0.6902; neighbours 12 In at 3.20–3.27 Å, 1 Pd at 3.71 Å, 5 Sm at 4.56–4.62 Å
In ×4 at 0.5000 0.0000 0.8753; neighbours 2 Pd at 2.75 Å, 7 In at 2.99–3.26 Å, 2 Sm at 3.20 Å
In ×2 at 0.5000 0.0000 0.5000; neighbours 4 Sm at 3.24 Å, 8 In at 3.26 Å
In ×2 at 0.5000 0.5000 0.6924; neighbours 8 In at 3.18–3.26 Å, 4 Sm at 3.27 Å
Pd ×1 at 0.0000 0.0000 0.0000; neighbours 8 In at 2.75 Å, 2 Sm at 3.71 Å
Volume 255.5 Å³ per formula unit, formation energy -6.36 eV per formula unit
Same arrangement of atoms: Dy2FeGa8, Lu2CoGa8, Sm2CoIn8, Tb2CoGa8

### Mg14CuTiO16
Space group Pmmm (No. 47), 32 atoms in the conventional cell
Cell: a = 4.192 Å, b = 8.418 Å, c = 8.477 Å
Mg ×1 at 0.0000 0.0000 0.5000; neighbours 6 O at 1.96–2.21 Å
Mg ×1 at 0.0000 0.5000 0.0000; neighbours 6 O at 1.97–2.16 Å
Mg ×2 at 0.5000 0.0000 0.2448; neighbours 6 O at 2.07–2.16 Å
Mg ×2 at 0.5000 0.5000 0.2436; neighbours 6 O at 2.07–2.17 Å
Mg ×2 at 0.5000 0.2453 0.0000; neighbours 6 O at 2.07–2.14 Å
Mg ×2 at 0.5000 0.2436 0.5000; neighbours 6 O at 2.05–2.16 Å
Mg ×4 at 0.0000 0.2432 0.2407; neighbours 6 O at 2.05–2.20 Å
Ti ×1 at 0.0000 0.5000 0.5000; neighbours 6 O at 2.00–2.10 Å
Cu ×1 at 0.0000 0.0000 0.0000; neighbours 6 O at 2.10–2.28 Å
O ×2 at 0.0000 0.2661 0.0000; neighbours 5 Mg at 1.97–2.10 Å, 1 Cu at 2.24 Å
O ×2 at 0.0000 0.2620 0.5000; neighbours 1 Ti at 2.00 Å, 5 Mg at 2.10–2.21 Å
O ×4 at 0.5000 0.2506 0.2515; neighbours 6 Mg at 2.10–2.13 Å
O ×1 at 0.5000 0.0000 0.0000; neighbours 4 Mg at 2.07 Å, 2 Cu at 2.10 Å
O ×1 at 0.5000 0.0000 0.5000; neighbours 6 Mg at 2.05–2.16 Å
O ×1 at 0.5000 0.5000 0.0000; neighbours 6 Mg at 2.07–2.14 Å
O ×1 at 0.5000 0.5000 0.5000; neighbours 2 Ti at 2.10 Å, 4 Mg at 2.16 Å
O ×2 at 0.0000 0.0000 0.2686; neighbours 5 Mg at 1.96–2.11 Å, 1 Cu at 2.28 Å
O ×2 at 0.0000 0.5000 0.2546; neighbours 1 Ti at 2.08 Å, 5 Mg at 2.10–2.16 Å
Volume 299.1 Å³ per formula unit, formation energy -94.54 eV per formula unit

### Sr5La2Cl16
Space group Cc (No. 9), 92 atoms in the conventional cell
Cell: a = 9.627 Å, b = 13.566 Å, c = 20.167 Å, β = 91.57 °
Sr ×4 at 0.4977 0.5452 0.8857; neighbours 8 Cl at 2.89–3.51 Å
Sr ×4 at 0.7121 0.7617 0.7555; neighbours 8 Cl at 2.83–3.54 Å
Sr ×4 at 0.7388 0.7334 0.2344; neighbours 7 Cl at 2.90–3.02 Å
Sr ×4 at 0.7272 0.7510 0.4737; neighbours 8 Cl at 2.86–3.31 Å
Sr ×4 at 0.5119 0.9809 0.1226; neighbours 7 Cl at 2.87–3.10 Å
La ×4 at 0.9753 0.9513 0.1024; neighbours 7 Cl at 2.78–3.05 Å
La ×4 at 0.4853 0.9771 0.8828; neighbours 8 Cl at 2.83–3.05 Å
Cl ×4 at 0.9776 0.8772 0.2454; neighbours 3 Sr at 2.94–3.02 Å, 1 La at 3.05 Å
Cl ×4 at 0.4797 0.6280 0.4755; neighbours 1 La at 2.78 Å, 2 Sr at 2.91–2.97 Å
Cl ×4 at 0.9632 0.6855 0.7065; neighbours 3 Sr at 2.83–2.91 Å
Cl ×4 at 0.9819 0.7316 0.3895; neighbours 1 La at 2.83 Å, 3 Sr at 3.03–3.54 Å
Cl ×4 at 0.4730 0.6218 0.0206; neighbours 1 La at 2.84 Å, 2 Sr at 2.93–3.06 Å
Cl ×4 at 0.7838 0.0646 0.1705; neighbours 1 La at 2.79 Å, 2 Sr at 2.99–3.01 Å
Cl ×4 at 0.7900 0.6326 0.8693; neighbours 1 La at 2.83 Å, 2 Sr at 2.97–3.08 Å
Cl ×4 at 0.7368 0.8291 0.1044; neighbours 1 La at 2.83 Å, 2 Sr at 2.93–3.02 Å
Cl ×4 at 0.7125 0.5491 0.1528; neighbours 1 La at 2.81 Å, 2 Sr at 3.00–3.10 Å
Cl ×4 at 0.7639 0.9127 0.8514; neighbours 2 Sr at 2.85–2.95 Å, 1 La at 2.91 Å
Cl ×4 at 0.6666 0.1431 0.8495; neighbours 3 Sr at 2.93–3.51 Å, 1 La at 2.94 Å
Cl ×4 at 0.6351 0.9531 0.4997; neighbours 1 La at 2.89 Å, 2 Sr at 2.92–2.93 Å
Cl ×4 at 0.1341 0.7742 0.1128; neighbours 1 La at 2.85 Å, 2 Sr at 2.99 Å
Cl ×4 at 0.6967 0.6009 0.3447; neighbours 3 Sr at 2.89–3.31 Å, 1 La at 3.05 Å
Cl ×4 at 0.8354 0.5595 0.5042; neighbours 2 Sr at 2.86–2.94 Å, 1 La at 2.92 Å
Cl ×4 at 0.4809 0.9029 0.7459; neighbours 3 Sr at 2.94–2.98 Å, 1 La at 2.94 Å
Volume 658.2 Å³ per formula unit, formation energy -64.23 eV per formula unit

### MgZn2Bi3O8
Space group P1 (No. 1), 14 atoms in the conventional cell
Cell: a = 5.853 Å, b = 6.268 Å, c = 6.453 Å, α = 64.22 °, β = 68.99 °, γ = 70.67 °
Mg ×1 at 0.9023 0.7809 0.7505; neighbours 6 O at 1.99–2.26 Å
Zn ×1 at 0.4173 0.6486 0.6633; neighbours 4 O at 1.88–2.03 Å
Zn ×1 at 0.6789 0.3285 0.3139; neighbours 4 O at 1.99–2.06 Å
Bi ×1 at 0.4186 0.0797 0.1285; neighbours 5 O at 2.12–2.58 Å
Bi ×1 at 0.0142 0.7153 0.2224; neighbours 6 O at 2.19–2.74 Å
Bi ×1 at 0.0319 0.2511 0.7126; neighbours 6 O at 2.15–2.39 Å
O ×1 at 0.3388 0.2789 0.3590; neighbours 1 Zn at 2.01 Å, 3 Bi at 2.17–2.74 Å
O ×1 at 0.7565 0.6252 0.6311; neighbours 1 Zn at 1.88 Å, 1 Mg at 1.99 Å, 2 Bi at 2.33–2.44 Å
O ×1 at 0.1888 0.8701 0.8420; neighbours 1 Zn at 2.03 Å, 2 Bi at 2.15–2.19 Å, 1 Mg at 2.26 Å
O ×1 at 0.8167 0.1017 0.1222; neighbours 1 Zn at 2.06 Å, 3 Bi at 2.22–2.39 Å
O ×1 at 0.1745 0.4347 0.8559; neighbours 1 Zn at 1.98 Å, 1 Mg at 2.22 Å, 2 Bi at 2.23–2.53 Å
O ×1 at 0.2166 0.8297 0.4236; neighbours 1 Zn at 1.99 Å, 2 Bi at 2.12–2.47 Å, 1 Mg at 2.23 Å
O ×1 at 0.7701 0.1515 0.6235; neighbours 1 Zn at 1.99 Å, 1 Mg at 2.07 Å, 1 Bi at 2.16 Å
O ×1 at 0.7169 0.6727 0.1201; neighbours 1 Zn at 2.01 Å, 1 Mg at 2.13 Å, 2 Bi at 2.20–2.58 Å
Volume 194.6 Å³ per formula unit, formation energy -19.82 eV per formula unit

### Dy6N8O33
Space group P1 (No. 1), 47 atoms in the conventional cell
Cell: a = 8.206 Å, b = 8.856 Å, c = 9.860 Å, α = 96.13 °, β = 113.70 °, γ = 113.19 °
Dy ×1 at 0.2735 0.0675 0.2514; neighbours 9 O at 2.19–2.55 Å
Dy ×1 at 0.7375 0.9219 0.7636; neighbours 10 O at 2.14–3.07 Å
Dy ×1 at 0.8942 0.3016 0.6621; neighbours 11 O at 2.17–3.06 Å
Dy ×1 at 0.1002 0.7084 0.3557; neighbours 10 O at 2.15–3.12 Å
Dy ×1 at 0.5517 0.8256 0.3020; neighbours 10 O at 2.15–2.95 Å
Dy ×1 at 0.4343 0.1814 0.6735; neighbours 10 O at 2.17–3.12 Å
N ×1 at 0.2555 0.5633 0.9283; neighbours 3 O at 1.24 Å
N ×1 at 0.7309 0.4446 0.0802; neighbours 3 O at 1.24–1.26 Å
N ×1 at 0.2621 0.3884 0.2304; neighbours 3 O at 1.25 Å
N ×1 at 0.7617 0.6116 0.7917; neighbours 3 O at 1.24 Å
N ×1 at 0.2178 0.0421 0.8915; neighbours 3 O at 1.23–1.26 Å
N ×1 at 0.7798 0.9446 0.0780; neighbours 3 O at 1.23–1.28 Å
N ×1 at 0.1961 0.3551 0.5580; neighbours 3 O at 1.23–1.28 Å
N ×1 at 0.7902 0.6487 0.4615; neighbours 3 O at 1.23–1.28 Å
O ×1 at 0.6079 0.1131 0.3119; neighbours 1 O at 1.45 Å, 3 Dy at 2.39–3.06 Å
O ×1 at 0.3648 0.8033 0.6345; neighbours 1 O at 1.35 Å, 3 Dy at 2.48–3.12 Å
O ×1 at 0.2746 0.5344 0.2568; neighbours 1 N at 1.25 Å, 2 Dy at 2.52–2.81 Å
O ×1 at 0.7541 0.4666 0.7785; neighbours 1 N at 1.25 Å, 2 Dy at 2.52–2.61 Å
O ×1 at 0.3291 0.3673 0.5248; neighbours 1 N at 1.23 Å, 1 Dy at 2.49 Å
O ×1 at 0.6623 0.6436 0.4987; neighbours 1 N at 1.23 Å, 2 Dy at 2.75–3.07 Å
O ×1 at 0.4230 0.6654 0.0430; neighbours 1 N at 1.24 Å, 1 Dy at 2.35 Å
O ×1 at 0.5740 0.3343 0.9612; neighbours 1 N at 1.24 Å, 1 Dy at 2.56 Å
O ×1 at 0.2635 0.8156 0.2351; neighbours 3 Dy at 2.15–2.19 Å
O ×1 at 0.7042 0.1486 0.7508; neighbours 3 Dy at 2.14–2.18 Å
O ×1 at 0.2153 0.9912 0.4445; neighbours 3 Dy at 2.17–2.25 Å
O ×1 at 0.7921 0.9972 0.5630; neighbours 3 Dy at 2.31–2.43 Å
O ×1 at 0.4000 0.3679 0.2212; neighbours 1 N at 1.25 Å, 1 Dy at 2.55 Å
O ×1 at 0.6140 0.6280 0.7835; neighbours 1 N at 1.25 Å, 1 Dy at 2.46 Å
O ×1 at 0.1863 0.2846 0.6637; neighbours 1 N at 1.28 Å, 2 Dy at 2.45–2.51 Å
O ×1 at 0.7983 0.7145 0.3533; neighbours 1 N at 1.28 Å, 2 Dy at 2.48 Å
O ×1 at 0.5771 0.2740 0.4972; neighbours 1 O at 1.46 Å, 3 Dy at 2.34–2.50 Å
O ×1 at 0.4219 0.7492 0.5370; neighbours 1 O at 1.35 Å, 3 Dy at 2.35–2.95 Å
O ×1 at 0.2022 0.5915 0.8005; neighbours 1 N at 1.25 Å, 1 Dy at 2.49 Å
O ×1 at 0.8059 0.4072 0.2011; neighbours 1 N at 1.25 Å, 1 Dy at 2.52 Å
O ×1 at 0.9143 0.7394 0.8107; neighbours 1 N at 1.24 Å, 1 Dy at 2.53 Å
O ×1 at 0.1113 0.2594 0.2146; neighbours 1 N at 1.25 Å, 1 Dy at 2.51 Å
O ×1 at 0.5797 0.1142 0.4477; neighbours 2 O at 1.45 Å, 4 Dy at 2.31–3.02 Å
O ×1 at 0.1370 0.4262 0.9360; neighbours 1 N at 1.25 Å, 1 Dy at 2.41 Å
O ×1 at 0.8204 0.5994 0.0847; neighbours 1 N at 1.26 Å, 1 Dy at 2.47 Å
O ×1 at 0.3037 0.0138 0.0124; neighbours 1 N at 1.23 Å, 1 Dy at 2.48 Å
O ×1 at 0.6415 0.9524 0.9713; neighbours 1 N at 1.23 Å, 1 Dy at 2.50 Å
O ×1 at 0.0976 0.1017 0.8801; neighbours 1 N at 1.26 Å, 1 Dy at 2.40 Å
O ×1 at 0.9132 0.9306 0.0494; neighbours 1 N at 1.28 Å, 2 Dy at 2.47–2.57 Å
O ×1 at 0.0715 0.4045 0.4957; neighbours 1 N at 1.23 Å, 2 Dy at 2.61–3.12 Å
O ×1 at 0.9128 0.5967 0.5222; neighbours 1 N at 1.23 Å, 2 Dy at 2.69–3.06 Å
O ×1 at 0.2452 0.0096 0.7786; neighbours 1 N at 1.25 Å, 1 Dy at 2.36 Å
O ×1 at 0.7957 0.9498 0.2083; neighbours 1 N at 1.23 Å, 1 Dy at 2.46 Å
Volume 572.4 Å³ per formula unit, formation energy -63.01 eV per formula unit

---

NaInC4O10
Space group P6_222 (No. 180), 48 atoms in the conventional cell
Cell: a = 7.861 Å, c = 12.957 Å
Na ×3 at 0.0000 0.0000 0.5000; neighbours 8 O at 2.40–2.78 Å
In ×3 at 0.5000 0.0000 0.5000; neighbours 8 O at 2.22–2.32 Å
C ×6 at 0.3037 0.6074 0.0000; neighbours 2 O at 1.25 Å, 1 C at 1.54 Å
C ×6 at 0.1909 0.3819 0.0000; neighbours 2 O at 1.25 Å, 1 C at 1.54 Å
O ×12 at 0.2999 0.0875 0.5892; neighbours 1 C at 1.25 Å, 1 In at 2.32 Å, 1 Na at 2.40 Å
O ×6 at 0.2225 0.0000 0.0000; neighbours 2 Na at 2.78 Å
O ×12 at 0.3102 0.5576 0.7296; neighbours 1 C at 1.25 Å, 1 In at 2.22 Å
Volume 231.1 Å³ per formula unit, formation energy -15.56 eV per formula unit

Sm2Fe14Ga3C2
Space group C2/m (No. 12), 42 atoms in the conventional cell
Cell: a = 9.769 Å, b = 8.663 Å, c = 6.539 Å, β = 98.72 °
Sm ×4 at 0.3482 0.0000 0.6619; neighbours 2 C at 2.53 Å, 16 Fe at 3.07–3.33 Å, 3 Ga at 3.34–3.41 Å, 2 Sm at 3.90–4.94 Å
Ga ×2 at 0.0000 0.0000 0.5000; neighbours 10 Fe at 2.46–2.67 Å, 2 Sm at 3.41 Å
Ga ×4 at 0.2500 0.2500 0.0000; neighbours 10 Fe at 2.46–2.67 Å, 2 Sm at 3.34 Å
Fe ×4 at 0.0932 0.0000 0.9058; neighbours 10 Fe at 2.35–2.76 Å, 3 Ga at 2.67 Å, 1 Sm at 3.16 Å
Fe ×4 at 0.6561 0.0000 0.8488; neighbours 2 Ga at 2.50 Å, 7 Fe at 2.54–2.72 Å, 3 Sm at 3.07–3.33 Å
Fe ×8 at 0.4025 0.7482 0.3452; neighbours 1 C at 1.92 Å, 2 Ga at 2.50 Å, 7 Fe at 2.54–2.71 Å, 3 Sm at 3.11–3.28 Å
Fe ×4 at 0.5000 0.7889 0.0000; neighbours 2 Ga at 2.47 Å, 8 Fe at 2.50–2.76 Å, 2 Sm at 3.07 Å
Fe ×8 at 0.1425 0.8577 0.2847; neighbours 1 C at 1.87 Å, 2 Ga at 2.46 Å, 8 Fe at 2.47–2.74 Å, 2 Sm at 3.12–3.18 Å
C ×4 at 0.7500 0.2500 0.5000; neighbours 4 Fe at 1.87–1.92 Å, 2 Sm at 2.53 Å
Volume 273.5 Å³ per formula unit, formation energy -2.50 eV per formula unit